# Relaxed crystal structures (computed, from a machine-learned potential, ±1.2 kcal/mol per atom)

Rb2KEuCl6
Space group Fm-3m (No. 225), 40 atoms in the conventional cell
Cell: a = 11.098 Å
K ×4 at 0.0000 0.0000 0.0000
Rb ×8 at 0.7500 0.2500 0.7500
Eu ×4 at 0.5000 0.5000 0.5000
Cl ×24 at 0.7384 0.5000 0.5000
Volume 341.7 Å³ per formula unit, formation energy -530 kcal/mol
Same arrangement of atoms: Rb2TlAuI6, Rb2KBiF6, Sr2TbHfO6, Rb2NaTaBr6

---

CuPN2
Space group I-42d (No. 122), 16 atoms in the conventional cell
Cell: a = 4.475 Å, c = 7.623 Å
Cu ×4 at 0.5000 0.0000 0.7500
P ×4 at 0.5000 0.0000 0.2500
N ×8 at 0.2500 0.6632 0.8750
Volume 38.2 Å³ per formula unit, formation energy -24 kcal/mol
Same arrangement of atoms: CuBS2

---

# Relaxed crystal structure (±0.05 eV/atom)

### HoRh2
Space group Fd-3m (No. 227), 24 atoms in the conventional cell, origin choice 2
Cell: a = 7.441 Å
Ho ×8 at 0.3750 0.3750 0.3750
Rh ×16 at 0.5000 0.5000 0.0000
Volume 51.5 Å³ per formula unit, formation energy -0.729 eV/atom
Same arrangement of atoms: ThOs2, ErFe2, NaPt2, ErAl2